# Crystal structures (computed, machine-learned potential, ±0.03 eV per atom)

### NdYO2
Space group R-3m (No. 166), 12 atoms in the conventional cell
Cell: a = 3.397 Å, c = 17.578 Å
Nd ×3 at 0.0000 0.0000 0.0000
Y ×3 at 0.6667 0.3333 0.8333
O ×6 at 0.3333 0.6667 0.9017
Volume 58.6 Å³ per formula unit, formation energy -12.63 eV per formula unit
Same arrangement of atoms: KSmO2, TlSbTe2, RbSmSe2, NaFeO2

### NdY3Zr4O14
Space group R-3m (No. 166), 66 atoms in the conventional cell
Cell: a = 7.380 Å, c = 17.723 Å
Nd ×3 at 0.3333 0.6667 0.1667
Y ×9 at 0.6667 0.8333 0.3333
Zr ×3 at 0.0000 0.0000 0.0000
Zr ×9 at 0.0000 0.5000 0.5000
O ×6 at 0.3333 0.6667 0.7890
O ×18 at 0.6739 0.8370 0.2070
O ×18 at 0.0055 0.5028 0.3730
Volume 278.7 Å³ per formula unit, formation energy -78.62 eV per formula unit

### YbNdO3
Space group Cm (No. 8), 10 atoms in the conventional cell
Cell: a = 11.272 Å, b = 4.238 Å, c = 3.742 Å, β = 90.25 °
Yb ×2 at 0.4688 0.5000 0.4988; neighbours 5 O at 2.10–2.20 Å
Nd ×2 at 0.6580 0.0000 0.0006; neighbours 6 O at 2.34–2.42 Å
O ×2 at 0.5694 0.5000 0.9997; neighbours 2 Yb at 2.19 Å, 2 Nd at 2.34 Å
O ×2 at 0.2828 0.5000 0.5022; neighbours 1 Yb at 2.10 Å, 2 Nd at 2.34 Å
O ×2 at 0.5223 0.0000 0.4986; neighbours 2 Yb at 2.20 Å, 2 Nd at 2.42 Å
Volume 89.4 Å³ per formula unit, formation energy -17.97 eV per formula unit

---

### YbNdO2
Space group I4_1/amd (No. 141), 16 atoms in the conventional cell, origin choice 2
Cell: a = 4.889 Å, c = 9.786 Å
Yb ×4 at 0.0000 0.7500 0.1250; neighbours 6 O at 2.40–2.44 Å
Nd ×4 at 0.0000 0.2500 0.3750; neighbours 6 O at 2.44–2.50 Å
O ×8 at 0.0000 0.7500 0.3700; neighbours 3 Yb at 2.40–2.44 Å, 3 Nd at 2.44–2.50 Å
Volume 58.5 Å³ per formula unit, formation energy -12.28 eV per formula unit
Same arrangement of atoms: CeSmO2, Ba2NF, LiMnO2, MgHfN2

---

### NdZrO14
Space group P1 (No. 1), 32 atoms in the conventional cell
Cell: a = 7.244 Å, b = 7.341 Å, c = 8.996 Å, α = 100.17 °, β = 105.03 °, γ = 106.76 °
Nd ×1 at 0.1089 0.1757 0.0974; neighbours 10 O at 2.07–3.25 Å
Nd ×1 at 0.3952 0.7914 0.2152; neighbours 9 O at 2.13–3.10 Å
Zr ×1 at 0.0263 0.9327 0.4632; neighbours 14 O at 2.13–2.87 Å
Zr ×1 at 0.3603 0.9660 0.8561; neighbours 9 O at 1.97–2.80 Å
O ×1 at 0.3575 0.0386 0.0765; neighbours 1 Zr at 1.97 Å, 2 Nd at 2.33–2.41 Å
O ×1 at 0.2584 0.4785 0.1550; neighbours 2 Nd at 2.07–2.13 Å
O ×1 at 0.5720 0.2318 0.4094; neighbours 1 O at 1.20 Å, 1 Nd at 3.10 Å
O ×1 at 0.7031 0.0780 0.9285; neighbours 1 O at 1.34 Å, 1 Zr at 2.25 Å, 1 Nd at 2.75 Å
O ×1 at 0.3119 0.9049 0.4644; neighbours 1 O at 1.44 Å, 1 Zr at 2.13 Å, 1 Nd at 2.53 Å
O ×1 at 0.4206 0.5425 0.8504; neighbours 2 O at 1.24–1.54 Å
O ×1 at 0.8082 0.3538 0.1933; neighbours 1 O at 1.20 Å, 1 Nd at 3.07 Å
O ×1 at 0.0253 0.0680 0.7168; neighbours 2 O at 1.43–1.47 Å, 2 Zr at 2.32–2.80 Å, 1 Nd at 3.23 Å
O ×1 at 0.3951 0.7255 0.9433; neighbours 1 O at 1.54 Å, 1 Zr at 2.11 Å, 1 Nd at 2.41 Å
O ×1 at 0.0495 0.9616 0.8347; neighbours 1 O at 1.43 Å, 1 Zr at 2.20 Å, 1 Nd at 2.45 Å
O ×1 at 0.6821 0.8693 0.4814; neighbours 1 O at 1.37 Å, 1 Zr at 2.46 Å, 1 Nd at 2.57 Å
O ×1 at 0.8155 0.6370 0.4629; neighbours 1 O at 1.32 Å, 1 Zr at 2.26 Å
O ×1 at 0.3664 0.8198 0.5939; neighbours 2 O at 1.44–1.46 Å, 2 Zr at 2.43–2.86 Å
O ×1 at 0.0929 0.3333 0.4531; neighbours 2 O at 1.29–1.41 Å, 1 Zr at 2.86 Å, 1 Nd at 3.25 Å
O ×1 at 0.1699 0.1971 0.3823; neighbours 1 O at 1.41 Å, 1 Zr at 2.26 Å, 1 Nd at 2.45 Å
O ×1 at 0.6253 0.2006 0.8630; neighbours 1 O at 1.34 Å, 1 Zr at 2.16 Å
O ×1 at 0.8676 0.8474 0.1281; neighbours 2 O at 1.45 Å, 1 Nd at 2.65 Å, 1 Zr at 2.81 Å
O ×1 at 0.7752 0.8941 0.2474; neighbours 1 O at 1.45 Å, 1 Zr at 2.20 Å, 1 Nd at 2.56 Å
O ×1 at 0.6065 0.2923 0.5507; neighbours 1 O at 1.20 Å
O ×1 at 0.9784 0.4381 0.8228; neighbours 1 O at 1.20 Å
O ×1 at 0.1752 0.7545 0.6274; neighbours 1 O at 1.46 Å, 2 Zr at 2.16–2.39 Å
O ×1 at 0.9392 0.5752 0.8845; neighbours 1 O at 1.20 Å
O ×1 at 0.9594 0.2364 0.5089; neighbours 1 O at 1.29 Å, 1 Zr at 2.40 Å
O ×1 at 0.0485 0.8263 0.2290; neighbours 1 O at 1.45 Å, 1 Zr at 2.18 Å, 2 Nd at 2.63–2.98 Å
O ×1 at 0.6512 0.6746 0.4754; neighbours 2 O at 1.32–1.37 Å, 1 Zr at 2.87 Å, 1 Nd at 3.00 Å
O ×1 at 0.2278 0.1382 0.6989; neighbours 1 O at 1.47 Å, 2 Zr at 2.21–2.27 Å
O ×1 at 0.7023 0.4316 0.1228; neighbours 1 O at 1.20 Å
O ×1 at 0.5245 0.5852 0.7632; neighbours 1 O at 1.24 Å
Volume 212.9 Å³ per formula unit, formation energy -15.28 eV per formula unit

---

### Nd16Zr16O49
Space group P1 (No. 1), 81 atoms in the conventional cell
Cell: a = 7.411 Å, b = 7.486 Å, c = 24.866 Å, α = 98.53 °, β = 90.00 °, γ = 119.65 °
Nd: neighbours 6 to 8 O at 2.26–2.80 Å
Zr: neighbours 4 to 6 O at 2.00–2.81 Å
O: neighbours 0 to 4 Nd at 2.26–2.80 Å, 0 to 4 Zr at 2.00–2.81 Å
Volume 1181.4 Å³ per formula unit, formation energy -290.01 eV per formula unit

---

### NdZrO3
Space group Imma (No. 74), 20 atoms in the conventional cell
Cell: a = 5.688 Å, b = 8.048 Å, c = 5.906 Å
Nd ×4 at 0.5000 0.2500 0.0163; neighbours 11 O at 2.42–3.28 Å
Zr ×4 at 0.0000 0.5000 0.0000; neighbours 6 O at 2.11 Å
O ×8 at 0.7500 0.9388 0.7500; neighbours 2 Zr at 2.11 Å, 4 Nd at 2.50–3.28 Å
O ×4 at 0.5000 0.2500 0.6067; neighbours 2 Zr at 2.11 Å, 3 Nd at 2.42–2.94 Å
Volume 67.6 Å³ per formula unit, formation energy -17.16 eV per formula unit

---

### Nd2Zr2O7
Space group Fd-3m (No. 227), 88 atoms in the conventional cell, origin choice 2
Cell: a = 10.488 Å
Nd ×16 at 0.0000 0.5000 0.5000; neighbours 6 O at 2.31 Å
Zr ×16 at 0.5000 0.7500 0.7500; neighbours 8 O at 2.24–2.27 Å
O ×48 at 0.8750 0.6308 0.3750; neighbours 2 Zr at 2.24 Å, 2 Nd at 2.31 Å
O ×8 at 0.1250 0.1250 0.6250; neighbours 4 Zr at 2.27 Å
Volume 144.2 Å³ per formula unit, formation energy -38.34 eV per formula unit
Same arrangement of atoms: La2Zr2O7, Pb2Tm2O7